## Relaxed crystal structure (calculated, machine-learned potential, ±0.7 kcal/mol per atom)

### Mn3OF5
Space group P1 (No. 1), 18 atoms in the conventional cell
Cell: a = 5.744 Å, b = 5.764 Å, c = 7.524 Å, α = 72.44 °, β = 73.02 °, γ = 71.00 °
Mn ×1 at 0.6449 0.6649 0.8373; neighbours 1 O at 2.02 Å, 5 F at 2.11–2.17 Å
Mn ×1 at 0.3148 0.3166 0.6724; neighbours 1 O at 1.81 Å, 5 F at 1.98–2.05 Å
Mn ×1 at 0.6636 0.6733 0.3300; neighbours 6 F at 2.03–2.21 Å
Mn ×1 at 0.3284 0.3594 0.1612; neighbours 1 O at 2.02 Å, 5 F at 2.06–2.21 Å
Mn ×1 at 0.0109 0.0038 0.5113; neighbours 5 F at 2.08–2.23 Å, 1 O at 2.10 Å
Mn ×1 at 0.0268 0.9838 0.9908; neighbours 2 O at 1.78–1.95 Å, 4 F at 2.00–2.17 Å
O ×1 at 0.1180 0.1079 0.7146; neighbours 3 Mn at 1.81–2.10 Å
O ×1 at 0.2934 0.7169 0.0024; neighbours 3 Mn at 1.78–2.02 Å
F ×1 at 0.0187 0.6277 0.6610; neighbours 3 Mn at 2.03–2.15 Å
F ×1 at 0.3668 0.9832 0.3312; neighbours 3 Mn at 2.03–2.14 Å
F ×1 at 0.9140 0.9071 0.2811; neighbours 3 Mn at 2.04–2.23 Å
F ×1 at 0.5326 0.5377 0.6401; neighbours 3 Mn at 1.98–2.21 Å
F ×1 at 0.2459 0.2446 0.9577; neighbours 3 Mn at 2.00–2.17 Å
F ×1 at 0.7743 0.7666 0.0306; neighbours 3 Mn at 2.10 Å
F ×1 at 0.4242 0.4297 0.3816; neighbours 3 Mn at 2.05–2.15 Å
F ×1 at 0.9648 0.3662 0.3377; neighbours 3 Mn at 2.03–2.12 Å
F ×1 at 0.6330 0.0309 0.6566; neighbours 3 Mn at 2.02–2.13 Å
F ×1 at 0.7248 0.2796 0.0024; neighbours 3 Mn at 2.00–2.21 Å
Volume 109.7 Å³ per formula unit, formation energy −567 kcal/mol